# Ce4QCd in F-43m (No. 216): Q = Ni, Pd and Pt (computed, ±0.05 eV per atom)

Ce4NiCd: a 13.823 Å; volume per formula unit 165.1 Å³; Q–Ce distance 2.85 Å; formation energy -1.42 eV per formula unit. Ce4PdCd: a 14.072 Å; volume per formula unit 174.2 Å³; Q–Ce distance 2.94 Å; formation energy -2.26 eV per formula unit. Ce4PtCd: a 14.065 Å; volume per formula unit 173.9 Å³; Q–Ce distance 2.93 Å; formation energy -3.06 eV per formula unit.

---

# Crystal structures of Mg14CeCd (±2 kcal/mol)

a) Amm2, 378.9 Å³ per formula unit, energy above the lowest 0.0 kcal/mol
   Ce: 10 Mg at 3.21–3.30 Å, 2 Cd at 3.23 Å
   Mg: 8 to 12 Mg at 3.10–3.35 Å, 0 to 2 Cd at 3.02–3.54 Å, 0 to 2 Ce at 3.21–3.30 Å
   Cd: 10 Mg at 3.02–3.54 Å, 2 Ce at 3.23 Å

b) P-6m2, 378.4 Å³ per formula unit, energy above the lowest 2.7 kcal/mol
   Ce: 12 Mg at 3.25 Å
   Mg: 10 to 12 Mg at 3.09–3.42 Å, 0 to 2 Ce at 3.25 Å, 0 to 2 Cd at 3.12–3.26 Å
   Cd: 12 Mg at 3.12–3.26 Å